LiVHP2O8 polymorphs (calculated, ±8 kJ/mol)

A) P1, 133.2 Å³ per formula unit, energy above the lowest 8.5 kJ/mol; a = 7.319 Å, b = 7.838 Å, c = 9.588 Å, α = 89.7 °, β = 75.6 °, γ = 90.0 °
   Li: 5 O at 1.89–2.17 Å
   V: 6 O at 1.80–2.07 Å
   P: 4 O at 1.49–1.57 Å
   H: 1 O at 1.00–1.03 Å
   O: 1 P at 1.49–1.57 Å, 0 to 1 V at 1.80–2.07 Å, 0 to 2 Li at 1.89–2.17 Å, 0 to 1 H at 1.00–1.03 Å

B) P2_1, 133.4 Å³ per formula unit, energy above the lowest 11.2 kJ/mol; a = 7.371 Å, b = 7.845 Å, c = 9.560 Å, β = 105.1 °
   Li: 5 O at 1.87–2.19 Å
   V: 6 O at 1.76–2.04 Å
   P: 4 O at 1.49–1.61 Å
   H: 1 O at 1.01 Å
   O: 1 P at 1.49–1.61 Å, 0 to 1 V at 1.76–2.04 Å, 0 to 1 Li at 1.87–2.19 Å, 0 to 1 H at 1.01 Å

C) Pc, 133.4 Å³ per formula unit, energy above the lowest 1.5 kJ/mol; a = 4.784 Å, b = 7.850 Å, c = 7.669 Å, β = 112.1 °
   Li: 5 O at 1.88–2.10 Å
   V: 6 O at 1.75–2.03 Å
   P: 4 O at 1.49–1.60 Å
   H: 1 O at 1.01 Å
   O: 1 P at 1.49–1.60 Å, 0 to 1 V at 1.75–2.03 Å, 0 to 1 Li at 1.88–2.10 Å, 0 to 1 H at 1.01 Å

D) P2_1, 133.2 Å³ per formula unit, energy above the lowest 5.1 kJ/mol; a = 7.645 Å, b = 7.862 Å, c = 9.556 Å, β = 111.9 °
   Li: 5 O at 1.90–2.11 Å
   V: 6 O at 1.75–2.05 Å
   P: 4 O at 1.49–1.61 Å
   H: 1 O at 1.02 Å
   O: 1 P at 1.49–1.61 Å, 0 to 1 Li at 1.90–2.11 Å, 0 to 1 V at 1.75–2.05 Å, 0 to 1 H at 1.02 Å

E) P2_1, 133.6 Å³ per formula unit, energy above the lowest 0.0 kJ/mol; a = 4.801 Å, b = 7.853 Å, c = 7.324 Å, β = 104.6 °
   Li: 5 O at 1.89–2.14 Å
   V: 6 O at 1.72–2.04 Å
   P: 4 O at 1.49–1.61 Å
   H: 1 O at 1.01 Å
   O: 1 P at 1.49–1.61 Å, 0 to 1 V at 1.72–2.04 Å, 0 to 1 Li at 1.89–2.14 Å, 0 to 1 H at 1.01 Å

F) P1, 133.3 Å³ per formula unit, energy above the lowest 7.4 kJ/mol; a = 7.358 Å, b = 9.164 Å, c = 9.212 Å, α = 117.3 °, β = 97.7 °, γ = 97.7 °
   Li: 5 O at 1.88–2.18 Å
   V: 6 O at 1.73–2.04 Å
   P: 4 O at 1.49–1.61 Å
   H: 1 O at 1.01 Å
   O: 1 P at 1.49–1.61 Å, 0 to 1 V at 1.73–2.04 Å, 0 to 1 Li at 1.88–2.18 Å, 0 to 1 H at 1.01 Å